Crystal structure (calculated, from a machine-learned potential, ±0.03 eV/atom)

AgYO3
Space group Pnma (No. 62), 20 atoms in the conventional cell
Cell: a = 6.548 Å, b = 7.051 Å, c = 5.421 Å
Y ×4 at 0.9005 0.7500 0.5181
Ag ×4 at 0.5000 0.5000 0.5000
O ×8 at 0.3533 0.4450 0.1899
O ×4 at 0.4235 0.2500 0.6509
Volume 62.6 Å³ per formula unit, formation energy -1.947 eV/atom


Crystal structures

Ag2ZnO4
Space group I4_1/amd (No. 141), 28 atoms in the conventional cell, origin choice 2
Cell: a = 5.771 Å, c = 10.825 Å
Zn ×4 at 0.0000 0.2500 0.3750; neighbours 4 O at 1.98 Å
Ag ×8 at 0.7500 0.7500 0.2500; neighbours 4 O at 1.99 Å
O ×16 at 0.5000 0.5127 0.2424; neighbours 1 Zn at 1.98 Å, 2 Ag at 1.99 Å
Volume 90.1 Å³ per formula unit, formation energy -0.409 eV/atom

Ag2ZnO4
Space group C2/c (No. 15), 28 atoms in the conventional cell
Cell: a = 7.736 Å, b = 10.200 Å, c = 5.545 Å, β = 133.50 °
Zn ×4 at 0.5000 0.6010 0.7500; neighbours 6 O at 2.11–2.33 Å
Ag ×4 at 0.2500 0.2500 0.5000; neighbours 4 O at 1.98–2.00 Å
Ag ×4 at 0.0000 0.5000 0.5000; neighbours 4 O at 1.99 Å
O ×8 at 0.6856 0.5826 0.2615; neighbours 2 Ag at 1.99–2.00 Å, 2 Zn at 2.13–2.33 Å
O ×8 at 0.3126 0.1635 0.8743; neighbours 2 Ag at 1.98 Å, 1 Zn at 2.11 Å
Volume 79.3 Å³ per formula unit, formation energy -0.416 eV/atom

Ag2ZnO4
Space group P-1 (No. 2), 14 atoms in the conventional cell
Cell: a = 3.218 Å, b = 7.499 Å, c = 7.789 Å, α = 78.73 °, β = 83.58 °, γ = 78.70 °
Zn ×2 at 0.9996 0.1814 0.6837; neighbours 5 O at 2.00–2.18 Å
Ag ×2 at 0.2859 0.5390 0.6767; neighbours 5 O at 1.93–2.62 Å
Ag ×2 at 0.2453 0.1853 0.0304; neighbours 5 O at 1.95–2.76 Å
O ×2 at 0.0529 0.6153 0.1461; neighbours 3 Ag at 1.99–2.62 Å, 1 Zn at 2.18 Å
O ×2 at 0.1482 0.7670 0.7677; neighbours 3 Ag at 1.93–2.76 Å
O ×2 at 0.5285 0.6826 0.4512; neighbours 2 Ag at 2.03–2.06 Å, 2 Zn at 2.07 Å
O ×2 at 0.5351 0.0628 0.8239; neighbours 2 Zn at 2.00–2.10 Å, 2 Ag at 2.02–2.05 Å
Volume 90.1 Å³ per formula unit, formation energy -0.300 eV/atom

Ag2ZnO4
Space group P1 (No. 1), 14 atoms in the conventional cell
Cell: a = 6.023 Å, b = 6.122 Å, c = 6.254 Å, α = 62.14 °, β = 61.87 °, γ = 63.71 °
Zn ×1 at 0.0087 0.9548 0.0135; neighbours 4 O at 1.97–2.24 Å
Zn ×1 at 0.3878 0.3631 0.3668; neighbours 6 O at 2.04–2.17 Å
Ag ×1 at 0.7512 0.7742 0.7686; neighbours 4 O at 2.13–2.24 Å
Ag ×1 at 0.8734 0.3790 0.3847; neighbours 6 O at 1.97–2.67 Å
Ag ×1 at 0.3615 0.3836 0.8711; neighbours 6 O at 1.97–2.62 Å
Ag ×1 at 0.3739 0.8764 0.3700; neighbours 6 O at 1.98–2.08 Å
O ×1 at 0.5971 0.2033 0.6170; neighbours 3 Ag at 1.97–2.24 Å, 1 Zn at 2.08 Å
O ×1 at 0.6268 0.6195 0.1862; neighbours 3 Ag at 2.00–2.18 Å, 1 Zn at 2.15 Å
O ×1 at 0.1431 0.6513 0.5274; neighbours 3 Ag at 1.98–2.55 Å, 1 Zn at 2.06 Å
O ×1 at 0.5198 0.6755 0.6563; neighbours 4 Ag at 1.99–2.60 Å
O ×1 at 0.2069 0.0844 0.0876; neighbours 1 Zn at 1.99 Å, 3 Ag at 2.01–2.67 Å
O ×1 at 0.6315 0.0945 0.1860; neighbours 2 Zn at 1.97–2.04 Å, 2 Ag at 2.06–2.62 Å
O ×1 at 0.1235 0.1233 0.5843; neighbours 2 Ag at 2.03–2.08 Å, 2 Zn at 2.17–2.24 Å
O ×1 at 0.1448 0.5670 0.1305; neighbours 2 Ag at 2.00 Å, 2 Zn at 2.02–2.14 Å
Volume 86.1 Å³ per formula unit, formation energy -0.320 eV/atom

Ag2ZnO4
Space group P1 (No. 1), 42 atoms in the conventional cell
Cell: a = 5.720 Å, b = 6.788 Å, c = 15.412 Å, α = 94.24 °, β = 96.95 °, γ = 114.75 °
Zn ×1 at 0.6111 0.2903 0.9562; neighbours 4 O at 1.94–2.08 Å
Zn ×1 at 0.6034 0.6234 0.6239; neighbours 4 O at 1.96–2.01 Å
Zn ×1 at 0.0583 0.0716 0.0089; neighbours 5 O at 1.94–2.26 Å
Zn ×1 at 0.6569 0.9499 0.2877; neighbours 4 O at 1.99 Å
Zn ×1 at 0.3606 0.0509 0.7107; neighbours 4 O at 1.96–2.04 Å
Zn ×1 at 0.3900 0.3694 0.3757; neighbours 4 O at 1.98 Å
Ag ×1 at 0.9378 0.6896 0.8403; neighbours 5 O at 1.99–2.65 Å
Ag ×1 at 0.9829 0.1701 0.8356; neighbours 5 O at 1.96–2.73 Å
Ag ×1 at 0.0074 0.9962 0.5008; neighbours 4 O at 1.99 Å
Ag ×1 at 0.4253 0.6647 0.8306; neighbours 5 O at 1.98–2.69 Å
Ag ×1 at 0.9747 0.3342 0.6677; neighbours 5 O at 1.97–2.76 Å
Ag ×1 at 0.9941 0.4974 0.4995; neighbours 4 O at 1.98 Å
Ag ×1 at 0.0105 0.3187 0.1680; neighbours 6 O at 1.99–2.75 Å
Ag ×1 at 0.5071 0.9956 0.5002; neighbours 5 O at 1.99–2.75 Å
Ag ×1 at 0.5106 0.3153 0.1687; neighbours 5 O at 1.98–2.68 Å
Ag ×1 at 0.0260 0.6616 0.3313; neighbours 5 O at 1.98–2.70 Å
Ag ×1 at 0.0493 0.8156 0.1603; neighbours 5 O at 1.98–2.72 Å
Ag ×1 at 0.4763 0.7475 0.0154; neighbours 5 O at 1.99–2.68 Å
O ×1 at 0.6568 0.5940 0.9226; neighbours 3 Ag at 2.04–2.29 Å, 1 Zn at 2.08 Å
O ×1 at 0.6929 0.7436 0.7531; neighbours 2 Ag at 1.98 Å, 1 Zn at 2.01 Å
O ×1 at 0.2401 0.1017 0.9091; neighbours 2 Zn at 1.94–1.97 Å, 2 Ag at 1.98–2.65 Å
O ×1 at 0.7625 0.0910 0.9270; neighbours 2 Zn at 1.94–2.04 Å, 1 Ag at 1.96 Å
O ×1 at 0.2141 0.2546 0.7448; neighbours 1 Zn at 1.96 Å, 3 Ag at 1.97–2.69 Å
O ×1 at 0.7375 0.9069 0.5787; neighbours 1 Zn at 1.97 Å, 2 Ag at 1.99 Å
O ×1 at 0.7317 0.2441 0.7556; neighbours 1 Zn at 1.97 Å, 2 Ag at 2.00–2.03 Å
O ×1 at 0.1700 0.5909 0.9159; neighbours 4 Ag at 2.01–2.73 Å
O ×1 at 0.2287 0.4281 0.5846; neighbours 1 Zn at 1.98 Å, 2 Ag at 1.98 Å
O ×1 at 0.7618 0.0584 0.4171; neighbours 2 Ag at 1.99 Å, 1 Zn at 2.00 Å
O ×1 at 0.1920 0.7564 0.7552; neighbours 3 Ag at 1.99–2.76 Å, 1 Zn at 2.04 Å
O ×1 at 0.7478 0.4221 0.5863; neighbours 1 Zn at 1.96 Å, 2 Ag at 2.00 Å
O ×1 at 0.2447 0.5720 0.4153; neighbours 1 Zn at 1.98 Å, 3 Ag at 1.98–2.75 Å
O ×1 at 0.7548 0.2447 0.2507; neighbours 3 Ag at 1.99–2.70 Å, 1 Zn at 1.99 Å
O ×1 at 0.7645 0.5702 0.4133; neighbours 1 Zn at 1.98 Å, 2 Ag at 1.99–2.00 Å
O ×1 at 0.2541 0.9320 0.5839; neighbours 1 Zn at 1.98 Å, 2 Ag at 1.99 Å
O ×1 at 0.7651 0.3918 0.0859; neighbours 3 Ag at 1.98–2.72 Å, 1 Zn at 2.03 Å
O ×1 at 0.2829 0.7457 0.2477; neighbours 1 Zn at 1.99 Å, 3 Ag at 2.00–2.75 Å
O ×1 at 0.2762 0.0866 0.4231; neighbours 1 Zn at 1.98 Å, 2 Ag at 1.99 Å
O ×1 at 0.8044 0.7474 0.2481; neighbours 2 Ag at 1.98–2.00 Å, 1 Zn at 1.99 Å
O ×1 at 0.2996 0.9153 0.0742; neighbours 3 Ag at 2.01–2.68 Å, 1 Zn at 2.26 Å
O ×1 at 0.2511 0.2452 0.2500; neighbours 1 Zn at 1.98 Å, 2 Ag at 1.99 Å
O ×1 at 0.8205 0.9230 0.0921; neighbours 3 Ag at 1.98–2.56 Å, 1 Zn at 1.99 Å
O ×1 at 0.2633 0.3720 0.0840; neighbours 3 Ag at 1.99–2.68 Å, 1 Zn at 2.05 Å
Volume 89.0 Å³ per formula unit, formation energy -0.374 eV/atom

Ag2ZnO4
Space group P1 (No. 1), 42 atoms in the conventional cell
Cell: a = 6.148 Å, b = 6.212 Å, c = 15.013 Å, α = 86.80 °, β = 87.18 °, γ = 61.49 °
Zn ×1 at 0.0459 0.0319 0.0421; neighbours 5 O at 2.04–2.23 Å
Zn ×1 at 0.3438 0.3602 0.3832; neighbours 4 O at 1.97–2.03 Å
Zn ×1 at 0.6894 0.6948 0.3321; neighbours 6 O at 1.99–2.27 Å
Zn ×1 at 0.6204 0.6481 0.7047; neighbours 4 O at 1.97–2.12 Å
Zn ×1 at 0.3594 0.3445 0.0035; neighbours 5 O at 2.04–2.15 Å
Zn ×1 at 0.3021 0.3358 0.6262; neighbours 4 O at 1.99–2.07 Å
Ag ×1 at 0.0368 0.5178 0.1669; neighbours 6 O at 1.99–2.50 Å
Ag ×1 at 0.5459 0.5063 0.1605; neighbours 6 O at 2.00–2.09 Å
Ag ×1 at 0.3272 0.8531 0.4964; neighbours 4 O at 1.97–2.04 Å
Ag ×1 at 0.5436 0.0115 0.1636; neighbours 6 O at 1.98–2.36 Å
Ag ×1 at 0.8215 0.8389 0.5032; neighbours 5 O at 1.97–2.73 Å
Ag ×1 at 0.9758 0.9852 0.6669; neighbours 5 O at 2.00–2.54 Å
Ag ×1 at 0.0787 0.9850 0.3078; neighbours 5 O at 2.10–2.45 Å
Ag ×1 at 0.6220 0.1391 0.8335; neighbours 6 O at 1.96–2.65 Å
Ag ×1 at 0.8235 0.3466 0.5017; neighbours 6 O at 1.98–2.74 Å
Ag ×1 at 0.1282 0.1370 0.8367; neighbours 6 O at 1.99–2.66 Å
Ag ×1 at 0.1310 0.6355 0.8333; neighbours 5 O at 1.97–2.61 Å
Ag ×1 at 0.7143 0.6728 0.9389; neighbours 5 O at 1.97–2.60 Å
O ×1 at 0.6833 0.1989 0.0834; neighbours 2 Zn at 2.04–2.15 Å, 2 Ag at 2.06–2.08 Å
O ×1 at 0.4156 0.3532 0.2541; neighbours 1 Zn at 1.97 Å, 3 Ag at 2.00–2.46 Å
O ×1 at 0.2190 0.1968 0.1017; neighbours 2 Ag at 2.01–2.04 Å, 2 Zn at 2.05 Å
O ×1 at 0.2271 0.6471 0.0847; neighbours 2 Ag at 2.04–2.09 Å, 2 Zn at 2.09–2.17 Å
O ×1 at 0.9852 0.6060 0.4043; neighbours 2 Zn at 1.99–2.02 Å, 2 Ag at 2.00–2.62 Å
O ×1 at 0.8398 0.3938 0.2410; neighbours 3 Ag at 1.99–2.43 Å, 1 Zn at 2.18 Å
O ×1 at 0.7885 0.5962 0.5866; neighbours 1 Zn at 1.97 Å, 2 Ag at 1.98 Å
O ×1 at 0.8552 0.8322 0.2298; neighbours 3 Ag at 1.98–2.38 Å, 1 Zn at 2.16 Å
O ×1 at 0.6683 0.6795 0.0695; neighbours 4 Ag at 1.97–2.50 Å
O ×1 at 0.5091 0.5406 0.4341; neighbours 2 Ag at 1.98–2.01 Å, 2 Zn at 2.03–2.27 Å
O ×1 at 0.4013 0.0108 0.3888; neighbours 2 Ag at 1.99–2.45 Å, 2 Zn at 2.02–2.11 Å
O ×1 at 0.4088 0.8088 0.2316; neighbours 3 Ag at 2.00–2.10 Å, 1 Zn at 2.17 Å
O ×1 at 0.2755 0.9076 0.7362; neighbours 3 Ag at 2.00–2.61 Å, 1 Zn at 2.01 Å
O ×1 at 0.2363 0.6860 0.6013; neighbours 1 Zn at 2.03 Å, 3 Ag at 2.04–2.73 Å
O ×1 at 0.1623 0.1732 0.5529; neighbours 3 Ag at 1.97–2.54 Å, 1 Zn at 2.00 Å
O ×1 at 0.0515 0.9107 0.9142; neighbours 3 Ag at 1.99–2.65 Å, 1 Zn at 2.09 Å
O ×1 at 0.8422 0.0924 0.4235; neighbours 3 Ag at 1.97–2.13 Å
O ×1 at 0.7695 0.7720 0.8016; neighbours 3 Ag at 2.04–2.18 Å, 1 Zn at 2.12 Å
O ×1 at 0.7405 0.2836 0.7327; neighbours 3 Ag at 2.00–2.66 Å, 1 Zn at 2.04 Å
O ×1 at 0.6635 0.0673 0.6030; neighbours 3 Ag at 2.00–2.74 Å, 1 Zn at 2.07 Å
O ×1 at 0.4842 0.0296 0.9360; neighbours 3 Ag at 1.96–2.50 Å, 1 Zn at 2.04 Å
O ×1 at 0.4624 0.4672 0.8867; neighbours 3 Ag at 1.98–2.60 Å, 1 Zn at 2.06 Å
O ×1 at 0.1970 0.3666 0.7547; neighbours 3 Ag at 1.97–2.61 Å, 1 Zn at 1.99 Å
O ×1 at 0.0042 0.3359 0.9463; neighbours 2 Ag at 2.00 Å, 1 Zn at 2.23 Å
Volume 83.8 Å³ per formula unit, formation energy -0.344 eV/atom